Crystal structures of Li3WP3O11 (calculated, ±12 kJ/mol)

A) P-1, 187.7 Å³ per formula unit, energy above the lowest 0.0 kJ/mol; a = 6.275 Å, b = 8.025 Å, c = 8.259 Å, α = 109.9 °, β = 104.9 °, γ = 90.9 °
   Li: 4 O at 1.86–2.36 Å
   P: 4 O at 1.49–1.62 Å
   W: 7 O at 2.03–2.13 Å
   O: 1 to 2 P at 1.49–1.62 Å, 0 to 2 Li at 1.86–2.36 Å, 0 to 1 W at 2.03–2.13 Å

B) P-1, 186.0 Å³ per formula unit, energy above the lowest 6.2 kJ/mol; a = 6.259 Å, b = 8.026 Å, c = 8.038 Å, α = 108.7 °, β = 98.6 °, γ = 96.9 °
   Li: 4 to 5 O at 1.90–2.25 Å
   P: 4 O at 1.48–1.61 Å
   W: 7 O at 2.06–2.12 Å
   O: 1 to 2 P at 1.48–1.61 Å, 0 to 3 Li at 1.90–2.25 Å, 0 to 1 W at 2.06–2.12 Å

Crystal structures of Li3ZnCPO7 (±8 kJ/mol)

A) P2_1, 131.1 Å³ per formula unit, relative energy 0.0 kJ/mol
   Li: 4 to 5 O at 1.93–2.48 Å
   Zn: 5 O at 1.94–2.08 Å
   P: 4 O at 1.53 Å
   C: 3 O at 1.28–1.29 Å
   O: 0 to 1 C at 1.28–1.29 Å, 1 to 3 Li at 1.93–2.48 Å, 0 to 1 Zn at 1.94–2.08 Å, 0 to 1 P at 1.53 Å

B) P2_1/m, 128.4 Å³ per formula unit, relative energy 7.8 kJ/mol
   Li: 4 to 5 O at 1.86–2.23 Å
   Zn: 5 O at 2.00–2.11 Å
   P: 4 O at 1.52–1.55 Å
   C: 3 O at 1.27–1.30 Å
   O: 0 to 1 C at 1.27–1.30 Å, 1 to 3 Li at 1.86–2.23 Å, 0 to 1 Zn at 2.00–2.11 Å, 0 to 1 P at 1.52–1.55 Å

Crystal structures of Li3ZnFe2P3O12 (±3 kcal/mol)

A) P1, 212.0 Å³ per formula unit, relative energy 0.0 kcal/mol; a = 7.557 Å, b = 11.064 Å, c = 11.213 Å, α = 69.4 °, β = 75.1 °, γ = 84.4 °
   Li: 6 O at 2.05–2.18 Å
   Zn: 6 O at 2.04–2.22 Å
   Fe: 6 O at 2.04–2.24 Å
   P: 4 O at 1.52–1.55 Å
   O: 1 P at 1.52–1.55 Å, 0 to 2 Fe at 2.04–2.24 Å, 1 to 2 Li at 2.05–2.18 Å, 0 to 1 Zn at 2.04–2.22 Å
B) Pm, 211.9 Å³ per formula unit, relative energy 0.0 kcal/mol; a = 10.191 Å, b = 5.944 Å, c = 13.995 Å, β = 90.0 °
   Li: 6 O at 2.06–2.17 Å
   Zn: 6 O at 2.04–2.22 Å
   Fe: 6 O at 2.04–2.23 Å
   P: 4 O at 1.52–1.55 Å
   O: 1 P at 1.52–1.55 Å, 1 to 2 Li at 2.06–2.17 Å, 0 to 2 Fe at 2.04–2.23 Å, 0 to 2 Zn at 2.04–2.22 Å

Crystal structures of Li3ZrN2 (±4 kJ/mol)

1) P2_1/c, 86.8 Å³ per formula unit, relative energy 152.5 kJ/mol
   Li: 3 N at 1.99–2.06 Å
   Li: 3 N at 2.09–2.30 Å
   Li: 1 N at 2.02 Å
   Zr: 3 N at 1.98–2.10 Å
   N: 4 Li at 2.02–2.14 Å, 2 Zr at 2.08 Å
   N: 1 N at 1.36 Å, 1 Zr at 1.98 Å, 3 Li at 1.99–2.30 Å

2) Ia-3, 63.9 Å³ per formula unit, relative energy 0.0 kJ/mol
   Li: 3 N at 2.03–2.21 Å
   Zr: 4 N at 2.12–2.15 Å
   N: 2 Zr at 2.12 Å, 6 Li at 2.21 Å
   N: 4 Li at 2.03–2.07 Å, 2 Zr at 2.15 Å

Crystal structures of Li4Ba4Ti19O44 (±50 kJ/mol)

A) P1, 799.7 Å³ per formula unit, relative energy 0.0 kJ/mol; a = 5.799 Å, b = 9.894 Å, c = 13.938 Å, α = 89.9 °, β = 89.6 °, γ = 89.6 °
   Ba: 12 O at 2.67–3.18 Å
   Li: 4 to 6 O at 1.87–2.38 Å
   Ti: 6 O at 1.73–2.22 Å, 0 to 2 Ti at 2.77–2.90 Å
   O: 2 to 3 Ti at 1.73–2.22 Å, 0 to 3 Ba at 2.67–3.18 Å, 0 to 2 Li at 1.87–2.38 Å
B) P1, 801.5 Å³ per formula unit, relative energy 21.9 kJ/mol; a = 5.779 Å, b = 9.888 Å, c = 14.025 Å, α = 90.0 °, β = 89.9 °, γ = 89.8 °
   Ba: 12 O at 2.67–3.17 Å
   Li: 4 to 6 O at 1.80–2.32 Å
   Ti: 6 O at 1.73–2.27 Å, 0 to 2 Ti at 2.77–2.90 Å
   O: 2 to 3 Ti at 1.73–2.27 Å, 0 to 2 Li at 1.80–2.32 Å, 0 to 3 Ba at 2.67–3.17 Å

Crystal structures of Li4Bi2O5 (±7 kJ/mol)

1) P2_1/c, 139.5 Å³ per formula unit, relative energy 32.1 kJ/mol
   Li: 4 O at 1.87–2.23 Å
   Bi: 5 O at 2.06–2.90 Å
   O: 3 to 4 Li at 1.87–2.23 Å, 2 Bi at 2.06–2.90 Å

2) P-1, 139.9 Å³ per formula unit, relative energy 0.0 kJ/mol
   Li: 4 O at 1.92–2.25 Å
   Bi: 3 to 4 O at 2.02–2.35 Å
   O: 2 to 4 Li at 1.92–2.25 Å, 1 to 2 Bi at 2.02–2.35 Å